# Crystal structures of Ba6Cu12Pr2YO24 (calculated, ±7 kcal/mol)

1) Cmmm, 607.9 Å³ per formula unit, relative energy 0.0 kcal/mol; a = 3.870 Å, b = 81.461 Å, c = 3.857 Å
   Ba: 10 O at 2.74–2.96 Å
   Pr: 8 O at 2.44 Å
   Y: 8 O at 2.39 Å
   Cu: 4 to 5 O at 1.82–2.27 Å
   O: 2 to 3 Cu at 1.82–2.27 Å, 2 to 4 Ba at 2.74–2.96 Å, 0 to 2 Y at 2.39 Å, 0 to 2 Pr at 2.44 Å

2) C2/m, 607.9 Å³ per formula unit, relative energy 0.5 kcal/mol; a = 8.632 Å, b = 27.143 Å, c = 5.465 Å, β = 108.3 °
   Ba: 10 O at 2.74–2.98 Å
   Pr: 8 O at 2.43–2.46 Å
   Y: 8 O at 2.39 Å
   Cu: 4 to 5 O at 1.83–2.25 Å
   O: 2 to 3 Cu at 1.83–2.25 Å, 0 to 2 Pr at 2.43–2.46 Å, 2 to 4 Ba at 2.74–2.98 Å, 0 to 1 Y at 2.39 Å

3) P-1, 607.9 Å³ per formula unit, relative energy 0.5 kcal/mol; a = 5.464 Å, b = 8.632 Å, c = 13.709 Å, α = 93.6 °, β = 95.7 °, γ = 108.3 °
   Ba: 10 O at 2.74–2.98 Å
   Pr: 8 O at 2.43–2.46 Å
   Y: 8 O at 2.39 Å
   Cu: 4 to 5 O at 1.83–2.25 Å
   O: 2 to 3 Cu at 1.83–2.25 Å, 2 to 4 Ba at 2.74–2.98 Å, 0 to 1 Y at 2.39 Å, 0 to 2 Pr at 2.43–2.46 Å

* * *

# Crystal structures of Ba6MgCo2Sb4O18 (±5 kcal/mol)

a) R3, 445.9 Å³ per formula unit, relative energy 12.3 kcal/mol; a = 5.821 Å, c = 45.594 Å
   Ba: 9 to 12 O at 2.68–3.19 Å, 0 to 1 Sb at 3.24 Å
   Mg: 6 O at 2.17 Å
   Co: 6 O at 2.10–2.14 Å
   Sb: 3 to 6 O at 1.91–2.09 Å, 0 to 1 Ba at 3.24 Å
   O: 1 to 2 Sb at 1.91–2.09 Å, 0 to 1 Co at 2.10–2.14 Å, 0 to 1 Mg at 2.17 Å, 3 to 4 Ba at 2.68–3.19 Å

b) P1, 458.5 Å³ per formula unit, relative energy 0.0 kcal/mol; a = 5.829 Å, b = 5.831 Å, c = 15.706 Å, α = 81.0 °, β = 89.0 °, γ = 60.7 °
   Ba: 8 to 12 O at 2.50–3.59 Å, 0 to 1 Sb at 3.30 Å
   Mg: 5 O at 1.92–2.30 Å
   Co: 4 to 6 O at 1.97–2.22 Å
   Sb: 4 to 6 O at 1.91–2.25 Å, 0 to 1 Ba at 3.30 Å
   O: 0 to 1 Co at 1.97–2.22 Å, 0 to 1 Mg at 1.92–2.30 Å, 1 to 2 Sb at 1.91–2.25 Å, 2 to 4 Ba at 2.50–3.59 Å

c) P1, 457.5 Å³ per formula unit, relative energy 52.1 kcal/mol; a = 5.872 Å, b = 5.891 Å, c = 15.297 Å, α = 90.0 °, β = 96.0 °, γ = 119.4 °
   Ba: 9 to 12 O at 2.53–3.51 Å
   Mg: 4 O at 1.91–2.02 Å
   Co: 4 to 6 O at 1.86–2.30 Å
   Sb: 6 O at 1.91–2.40 Å
   O: 1 to 2 Sb at 1.91–2.40 Å, 0 to 1 Co at 1.86–2.30 Å, 3 to 4 Ba at 2.53–3.51 Å, 0 to 1 Mg at 1.91–2.02 Å

d) P1, 460.2 Å³ per formula unit, relative energy 39.6 kcal/mol; a = 5.806 Å, b = 5.828 Å, c = 15.755 Å, α = 85.0 °, β = 84.5 °, γ = 60.3 °
   Ba: 10 to 12 O at 2.60–3.46 Å, 0 to 2 Sb at 3.21–3.32 Å
   Mg: 4 O at 2.02–2.12 Å
   Co: 5 to 6 O at 1.93–2.44 Å
   Sb: 4 to 6 O at 1.90–2.41 Å, 0 to 1 Ba at 3.21–3.32 Å
   O: 0 to 2 Sb at 1.90–2.41 Å, 0 to 1 Co at 1.93–2.44 Å, 3 to 4 Ba at 2.60–3.46 Å, 0 to 1 Mg at 2.02–2.12 Å